Relaxed crystal structures (computed, machine-learned potential, ±0.05 eV/atom)

CePdIn4
Space group Cmcm (No. 63), 24 atoms in the conventional cell
Cell: a = 4.492 Å, b = 16.872 Å, c = 7.224 Å
Ce ×4 at 0.0000 0.6180 0.7500
In ×4 at 0.0000 0.0000 0.5000
In ×8 at 0.5000 0.6834 0.4522
In ×4 at 0.0000 0.5691 0.2500
Pd ×4 at 0.0000 0.7244 0.2500
Volume 136.9 Å³ per formula unit, formation energy -0.650 eV/atom

---

Ce4Pd10In21
Space group C2/m (No. 12), 70 atoms in the conventional cell
Cell: a = 22.928 Å, b = 4.491 Å, c = 17.029 Å, β = 124.56 °
Ce ×4 at 0.7293 0.5000 0.3254
Ce ×4 at 0.8785 0.0000 0.1675
In ×2 at 0.5000 0.0000 0.0000
In ×4 at 0.6159 0.5000 0.0521
In ×4 at 0.9577 0.5000 0.1314
In ×4 at 0.0646 0.0000 0.2975
In ×4 at 0.8711 0.5000 0.3031
In ×4 at 0.9911 0.0000 0.4078
In ×4 at 0.7487 0.0000 0.2055
In ×4 at 0.6156 0.0000 0.2046
In ×4 at 0.1011 0.5000 0.4980
In ×4 at 0.2003 0.0000 0.5041
In ×4 at 0.7011 0.0000 0.0011
Pd ×4 at 0.7509 0.5000 0.1157
Pd ×4 at 0.0244 0.0000 0.1106
Pd ×4 at 0.1538 0.5000 0.3887
Pd ×4 at 0.8642 0.0000 0.3941
Pd ×4 at 0.9954 0.5000 0.3134
Volume 721.9 Å³ per formula unit, formation energy -0.692 eV/atom

---

CePt4In
Space group F-43m (No. 216), 24 atoms in the conventional cell
Cell: a = 7.588 Å
Ce ×4 at 0.2500 0.2500 0.2500
In ×4 at 0.5000 0.5000 0.0000
Pt ×16 at 0.1255 0.6255 0.1255
Volume 109.2 Å³ per formula unit, formation energy -0.840 eV/atom
Same arrangement of atoms: DyErMn4, ZrNi4In, DyPt4In, CaDyAl4